# Mixtures of solids and their lowest-energy products at 0 K (computed, machine-learned potential)

TaCl5 + NdCl3: no products of lower energy found
HF + InF3: no products of lower energy found
PuTe2 + 2 Ba -> Pu + 2 BaTe   -105 ± 4 kcal/mol